# Crystal structures (calculated, from a machine-learned potential, ±1.5 kcal/mol per atom)

### UN
Space group Fm-3m (No. 225), 8 atoms in the conventional cell
Cell: a = 4.870 Å
U ×4 at 0.0000 0.0000 0.0000
N ×4 at 0.0000 0.5000 0.0000
Volume 28.9 Å³ per formula unit, formation energy -71 kcal/mol
Same arrangement of atoms: EuO, PdH, PbS, SiC

### MgZn2Mn4O8
Space group P-1 (No. 2), 15 atoms in the conventional cell
Cell: a = 5.755 Å, b = 5.846 Å, c = 5.970 Å, α = 109.91 °, β = 117.66 °, γ = 92.91 °
Mg ×1 at 0.0000 0.0000 0.0000
Mn ×2 at 0.8562 0.5147 0.7239
Mn ×1 at 0.5000 0.5000 0.0000
Mn ×1 at 0.0000 0.0000 0.5000
Zn ×1 at 0.5000 0.0000 0.5000
Zn ×1 at 0.5000 0.0000 0.0000
O ×2 at 0.7327 0.2753 0.9620
O ×2 at 0.2023 0.2002 0.4183
O ×2 at 0.2705 0.8196 0.5802
O ×2 at 0.2493 0.2518 0.9770
Volume 162.0 Å³ per formula unit, formation energy -686 kcal/mol

### Na4CaZr3P6O24
Space group P1 (No. 1), 114 atoms in the conventional cell
Cell: a = 8.953 Å, b = 8.964 Å, c = 22.341 Å, α = 89.99 °, β = 89.96 °, γ = 60.14 °
Na: neighbours 5 to 9 O at 2.25–3.02 Å
Ca: neighbours 6 O at 2.18–2.43 Å
Zr: neighbours 6 O at 2.02–2.17 Å
P: neighbours 4 O at 1.49–1.58 Å
O: neighbours 1 P at 1.49–1.58 Å, 0 to 1 Ca at 2.18–2.43 Å, 0 to 3 Na at 2.25–3.02 Å, 0 to 1 Zr at 2.02–2.17 Å
Volume 518.4 Å³ per formula unit, formation energy -2596 kcal/mol

### Al2Zr2SiS5O24
Space group P1 (No. 1), 102 atoms in the conventional cell
Cell: a = 8.400 Å, b = 8.418 Å, c = 22.137 Å, α = 89.96 °, β = 89.84 °, γ = 60.16 °
Zr: neighbours 6 O at 1.87–2.23 Å
Al: neighbours 6 O at 1.72–1.97 Å
Si: neighbours 4 O at 1.57–1.65 Å
S: neighbours 4 O at 1.45–1.48 Å
O: neighbours 0 to 1 S at 1.45–1.48 Å, 0 to 1 Al at 1.72–1.97 Å, 0 to 1 Zr at 1.87–2.23 Å, 0 to 1 Si at 1.57–1.65 Å
Volume 452.6 Å³ per formula unit, formation energy -1836 kcal/mol